# Relaxed crystal structures (calculated, machine-learned potential, ±0.05 eV per atom)

### Ti2AlSi3
Space group Amm2 (No. 38), 12 atoms in the conventional cell
Cell: a = 3.592 Å, b = 3.613 Å, c = 13.437 Å
Ti ×2 at 0.0000 0.0000 0.0972; neighbours 8 Si at 2.59–2.81 Å, 2 Al at 2.75 Å, 6 Ti at 3.16–3.61 Å
Ti ×2 at 0.5000 0.5000 0.4037; neighbours 8 Si at 2.59–2.79 Å, 2 Al at 2.73 Å, 6 Ti at 3.16–3.61 Å
Al ×2 at 0.0000 0.5000 0.2511; neighbours 4 Si at 2.55 Å, 4 Ti at 2.73–2.75 Å
Si ×2 at 0.5000 0.0000 0.2486; neighbours 4 Al at 2.55 Å, 4 Ti at 2.71–2.76 Å
Si ×2 at 0.0000 0.0000 0.4375; neighbours 2 Si at 2.45 Å, 6 Ti at 2.59–2.81 Å
Si ×2 at 0.5000 0.5000 0.0620; neighbours 2 Si at 2.45 Å, 6 Ti at 2.59–2.79 Å
Volume 87.2 Å³ per formula unit, formation energy -3.14 eV per formula unit

### Li4Be3P3IO12
Space group P-43n (No. 218), 46 atoms in the conventional cell
Cell: a = 8.116 Å
Li ×8 at 0.1946 0.1946 0.1946; neighbours 3 O at 1.95 Å, 1 I at 2.74 Å
Be ×6 at 0.2500 0.0000 0.5000; neighbours 4 O at 1.62 Å
P ×6 at 0.2500 0.5000 0.0000; neighbours 4 O at 1.53 Å
I ×2 at 0.0000 0.0000 0.0000; neighbours 4 Li at 2.74 Å
O ×24 at 0.1374 0.1458 0.4233; neighbours 1 P at 1.53 Å, 1 Be at 1.62 Å, 1 Li at 1.95 Å
Volume 267.3 Å³ per formula unit, formation energy -63.38 eV per formula unit

### Tl2Cu2Hf3Se8
Space group C2/m (No. 12), 30 atoms in the conventional cell
Cell: a = 14.360 Å, b = 3.793 Å, c = 14.249 Å, β = 113.70 °
Hf ×4 at 0.6544 0.0000 0.8805; neighbours 6 Se at 2.66–2.70 Å
Hf ×2 at 0.5000 0.0000 0.5000; neighbours 6 Se at 2.68 Å
Tl ×4 at 0.3312 0.0000 0.6984; neighbours 8 Se at 3.24–3.59 Å
Cu ×4 at 0.5405 0.5000 0.6981; neighbours 4 Se at 2.42–2.45 Å
Se ×4 at 0.3890 0.5000 0.5396; neighbours 1 Cu at 2.43 Å, 2 Hf at 2.68 Å, 3 Tl at 3.30–3.59 Å
Se ×4 at 0.5167 0.5000 0.8568; neighbours 1 Cu at 2.42 Å, 2 Hf at 2.66 Å, 2 Tl at 3.31 Å
Se ×4 at 0.7013 0.0000 0.0819; neighbours 3 Hf at 2.67–2.70 Å, 1 Tl at 3.35 Å
Se ×4 at 0.8546 0.5000 0.3095; neighbours 2 Cu at 2.45 Å, 2 Hf at 2.66–2.68 Å, 2 Tl at 3.24 Å
Volume 355.3 Å³ per formula unit, formation energy -16.65 eV per formula unit

* * *

# Relaxed crystal structures (±5 kJ/mol per atom)

BaSb2O6
Space group P-31m (No. 162), 9 atoms in the conventional cell
Cell: a = 5.292 Å, c = 5.745 Å
Ba ×1 at 0.0000 0.0000 0.0000; neighbours 6 O at 2.69 Å
Sb ×2 at 0.6667 0.3333 0.5000; neighbours 6 O at 1.98 Å
O ×6 at 0.3852 0.3852 0.6935; neighbours 2 Sb at 1.98 Å, 1 Ba at 2.69 Å
Volume 139.3 Å³ per formula unit, formation energy -1887 kJ/mol
Same arrangement of atoms: SrSb2O6

DyLuCu2
Space group Fm-3m (No. 225), 16 atoms in the conventional cell
Cell: a = 6.822 Å
Dy ×4 at 0.0000 0.0000 0.0000; neighbours 8 Cu at 2.95 Å, 6 Lu at 3.41 Å
Lu ×4 at 0.5000 0.0000 0.0000; neighbours 8 Cu at 2.95 Å, 6 Dy at 3.41 Å
Cu ×8 at 0.2500 0.7500 0.7500; neighbours 4 Lu at 2.95 Å, 4 Dy at 2.95 Å
Volume 79.4 Å³ per formula unit, formation energy -93 kJ/mol
Same arrangement of atoms: Be2TiPd, NaCaPb2, PmLuAl2, YbEuCd2

RbHoMo2O8
Space group C2/c (No. 15), 48 atoms in the conventional cell
Cell: a = 10.570 Å, b = 10.288 Å, c = 7.643 Å, β = 130.77 °
Rb ×4 at 0.0000 0.1939 0.2500; neighbours 12 O at 2.78–3.23 Å
Ho ×4 at 0.0000 0.7692 0.2500; neighbours 8 O at 2.25–2.61 Å
Mo ×8 at 0.8051 0.4994 0.2622; neighbours 6 O at 1.74–2.41 Å
O ×8 at 0.8120 0.4222 0.0656; neighbours 2 Mo at 1.74–2.41 Å, 2 Rb at 2.78 Å
O ×8 at 0.2703 0.6588 0.3731; neighbours 1 Mo at 1.82 Å, 2 Ho at 2.37–2.61 Å, 1 Rb at 3.15 Å
O ×8 at 0.0252 0.6084 0.4704; neighbours 2 Mo at 1.96–2.09 Å, 1 Ho at 2.25 Å, 1 Rb at 3.08 Å
O ×8 at 0.6274 0.4244 0.1958; neighbours 1 Mo at 1.77 Å, 1 Ho at 2.29 Å, 2 Rb at 2.99–3.23 Å
Volume 157.4 Å³ per formula unit, formation energy -2974 kJ/mol

FeTi6O16
Space group P1 (No. 1), 23 atoms in the conventional cell
Cell: a = 4.583 Å, b = 7.485 Å, c = 7.512 Å, α = 97.35 °, β = 90.20 °, γ = 90.23 °
Ti ×1 at 0.5142 0.6879 0.5922; neighbours 6 O at 1.85–2.05 Å
Ti ×1 at 0.0121 0.8361 0.9383; neighbours 6 O at 1.81–2.13 Å
Ti ×1 at 0.4801 0.3037 0.4018; neighbours 6 O at 1.75–2.25 Å
Ti ×1 at 0.4920 0.0833 0.7249; neighbours 6 O at 1.79–2.06 Å
Ti ×1 at 0.4930 0.9216 0.2665; neighbours 6 O at 1.78–2.12 Å
Ti ×1 at 0.9775 0.5659 0.2408; neighbours 6 O at 1.79–2.25 Å
Fe ×1 at 0.9953 0.4267 0.7792; neighbours 6 O at 1.73–1.93 Å
O ×1 at 0.7295 0.8536 0.7437; neighbours 3 Ti at 1.85–2.06 Å
O ×1 at 0.2236 0.6416 0.7614; neighbours 2 Ti at 1.91–2.09 Å, 1 Fe at 1.93 Å
O ×1 at 0.2862 0.1381 0.2621; neighbours 2 Ti at 1.75–1.88 Å
O ×1 at 0.7662 0.3651 0.2485; neighbours 2 Ti at 1.79–1.84 Å
O ×1 at 0.8217 0.5818 0.9686; neighbours 1 Fe at 1.90 Å, 2 Ti at 2.13–2.18 Å
O ×1 at 0.3226 0.9107 0.5276; neighbours 3 Ti at 1.99–2.12 Å
O ×1 at 0.1944 0.4189 0.9974; neighbours 1 Fe at 1.88 Å, 1 Ti at 2.25 Å
O ×1 at 0.6814 0.0909 0.4843; neighbours 3 Ti at 2.01–2.12 Å
O ×1 at 0.7866 0.2473 0.8319; neighbours 1 Fe at 1.73 Å, 1 Ti at 1.92 Å
O ×1 at 0.2626 0.2805 0.6476; neighbours 1 Fe at 1.85 Å, 2 Ti at 1.96–2.13 Å
O ×1 at 0.2288 0.7604 0.1440; neighbours 3 Ti at 1.86–2.06 Å
O ×1 at 0.7326 0.7279 0.3627; neighbours 3 Ti at 1.82–2.05 Å
O ×1 at 0.7533 0.9491 0.0962; neighbours 2 Ti at 1.78–1.81 Å
O ×1 at 0.2708 0.5279 0.4049; neighbours 3 Ti at 1.87–2.05 Å
O ×1 at 0.2465 0.0197 0.8909; neighbours 2 Ti at 1.79–1.81 Å
O ×1 at 0.7484 0.4785 0.6063; neighbours 1 Fe at 1.80 Å, 2 Ti at 1.92–2.25 Å
Volume 255.5 Å³ per formula unit, formation energy -5405 kJ/mol

Cd4GeSe6
Space group Cc (No. 9), 44 atoms in the conventional cell
Cell: a = 12.821 Å, b = 7.393 Å, c = 12.800 Å, β = 109.80 °
Cd ×4 at 0.8244 0.1089 0.5063; neighbours 4 Se at 2.63–2.70 Å
Cd ×4 at 0.2989 0.1058 0.6924; neighbours 4 Se at 2.63–2.71 Å
Cd ×4 at 0.1401 0.5750 0.6992; neighbours 4 Se at 2.64–2.67 Å
Cd ×4 at 0.0074 0.2015 0.8569; neighbours 4 Se at 2.64–2.76 Å
Ge ×4 at 0.0734 0.2682 0.4433; neighbours 4 Se at 2.32–2.34 Å
Se ×4 at 0.8182 0.7478 0.1926; neighbours 4 Cd at 2.63–2.66 Å
Se ×4 at 0.7649 0.7568 0.4931; neighbours 1 Ge at 2.32 Å, 2 Cd at 2.68–2.70 Å
Se ×4 at 0.1924 0.2705 0.8130; neighbours 4 Cd at 2.63–2.67 Å
Se ×4 at 0.9959 0.7814 0.7528; neighbours 1 Ge at 2.33 Å, 2 Cd at 2.66–2.71 Å
Se ×4 at 0.4946 0.9809 0.9955; neighbours 1 Ge at 2.32 Å, 2 Cd at 2.67–2.76 Å
Se ×4 at 0.5308 0.4864 0.0300; neighbours 1 Ge at 2.34 Å, 2 Cd at 2.66 Å
Volume 285.4 Å³ per formula unit, formation energy -673 kJ/mol

Na3MnCPO7
Space group P2_1/m (No. 11), 26 atoms in the conventional cell
Cell: a = 5.105 Å, b = 6.710 Å, c = 8.923 Å, β = 90.15 °
Na ×4 at 0.7532 0.0018 0.7415; neighbours 7 O at 2.30–2.82 Å
Na ×2 at 0.7614 0.7500 0.0825; neighbours 6 O at 2.32–2.68 Å
Mn ×2 at 0.7775 0.2500 0.3614; neighbours 6 O at 2.09–2.32 Å
P ×2 at 0.7013 0.7500 0.4108; neighbours 4 O at 1.53 Å
C ×2 at 0.7353 0.2500 0.0616; neighbours 3 O at 1.28 Å
O ×2 at 0.9627 0.2500 0.1242; neighbours 1 C at 1.29 Å, 1 Mn at 2.32 Å, 3 Na at 2.32–2.53 Å
O ×2 at 0.5295 0.2500 0.1449; neighbours 1 C at 1.29 Å, 1 Mn at 2.31 Å, 3 Na at 2.44–2.51 Å
O ×2 at 0.7139 0.2500 0.9185; neighbours 1 C at 1.28 Å, 4 Na at 2.30–2.68 Å
O ×4 at 0.7831 0.5663 0.3190; neighbours 1 P at 1.54 Å, 1 Mn at 2.16 Å, 3 Na at 2.45–2.82 Å
O ×2 at 0.8236 0.7500 0.5680; neighbours 1 P at 1.53 Å, 1 Mn at 2.13 Å, 2 Na at 2.32 Å
O ×2 at 0.5999 0.2500 0.5717; neighbours 1 P at 1.55 Å, 1 Mn at 2.09 Å, 2 Na at 2.38 Å
Volume 152.8 Å³ per formula unit, formation energy -2875 kJ/mol